# Relaxed crystal structure (computed, ±5 kJ/mol per atom)

LuAuGa
Space group C2/m (No. 12), 12 atoms in the conventional cell
Cell: a = 10.212 Å, b = 4.383 Å, c = 6.867 Å, β = 131.40 °
Lu ×4 at 0.9609 0.5000 0.7019; neighbours 6 Au at 2.96–3.19 Å, 6 Ga at 3.03–3.19 Å, 6 Lu at 3.35–4.38 Å
Ga ×4 at 0.6593 0.5000 0.1057; neighbours 3 Au at 2.53–2.81 Å, 1 Ga at 2.54 Å, 6 Lu at 3.03–3.19 Å
Au ×4 at 0.8240 0.0000 0.2861; neighbours 3 Ga at 2.53–2.81 Å, 1 Au at 2.75 Å, 6 Lu at 2.96–3.19 Å
Volume 57.6 Å³ per formula unit, formation energy -238 kJ/mol

---

# Relaxed crystal structure (±0.05 eV/atom)

Hf3Au2Al
Space group Fd-3m (No. 227), 96 atoms in the conventional cell, origin choice 2
Cell: a = 12.176 Å
Hf ×48 at 0.8750 0.8750 0.1801
Al ×16 at 0.5000 0.2500 0.7500
Au ×32 at 0.7869 0.9631 0.9631
Volume 112.8 Å³ per formula unit, formation energy -0.453 eV/atom